Relaxed crystal structure (calculated, ±0.03 eV/atom)

CsK2TiF6
Space group P-1 (No. 2), 10 atoms in the conventional cell
Cell: a = 6.242 Å, b = 6.282 Å, c = 6.375 Å, α = 63.32 °, β = 63.14 °, γ = 63.64 °
Cs ×1 at 0.5000 0.5000 0.5000
K ×2 at 0.2197 0.2279 0.2249
Ti ×1 at 0.0000 0.0000 0.0000
F ×2 at 0.6794 0.9310 0.1624
F ×2 at 0.1684 0.6776 0.9242
F ×2 at 0.9299 0.1687 0.6776
Volume 189.9 Å³ per formula unit, formation energy -3.287 eV/atom

* * *

Relaxed crystal structures (±5 kJ/mol per atom)

P4S9
Space group Ia-3 (No. 206), 208 atoms in the conventional cell
Cell: a = 17.102 Å
P ×48 at 0.4906 0.1024 0.3508; neighbours 4 S at 1.92–2.10 Å
P ×16 at 0.6773 0.1773 0.3227; neighbours 3 S at 2.11 Å
S ×48 at 0.3996 0.6891 0.8859; neighbours 1 P at 1.92 Å
S ×48 at 0.4654 0.4879 0.1459; neighbours 2 P at 2.10 Å
S ×48 at 0.7795 0.4382 0.1707; neighbours 2 P at 2.08–2.11 Å
Volume 312.6 Å³ per formula unit, formation energy -259 kJ/mol

LiMnVO4
Space group Cmcm (No. 63), 28 atoms in the conventional cell
Cell: a = 5.737 Å, b = 8.700 Å, c = 6.304 Å
Li ×4 at 0.0000 0.8389 0.7500; neighbours 4 O at 1.94–2.08 Å
Mn ×4 at 0.0000 0.5000 0.5000; neighbours 6 O at 2.15–2.18 Å
V ×4 at 0.0000 0.1435 0.7500; neighbours 4 O at 1.69–1.75 Å
O ×8 at 0.7606 0.9813 0.2500; neighbours 1 V at 1.75 Å, 1 Li at 2.08 Å, 2 Mn at 2.18 Å
O ×8 at 0.0000 0.2542 0.5301; neighbours 1 V at 1.69 Å, 1 Li at 1.94 Å, 1 Mn at 2.15 Å
Volume 78.7 Å³ per formula unit, formation energy -1628 kJ/mol

ZnP2
Space group P4_12_12 (No. 92), 24 atoms in the conventional cell
Cell: a = 5.060 Å, c = 18.500 Å
Zn ×8 at 0.1534 0.6359 0.0502; neighbours 4 P at 2.35–2.40 Å
P ×8 at 0.8184 0.3010 0.0597; neighbours 2 P at 2.17–2.21 Å, 2 Zn at 2.35–2.40 Å
P ×8 at 0.9910 0.9818 0.1260; neighbours 2 P at 2.17–2.21 Å, 2 Zn at 2.39 Å
Volume 59.2 Å³ per formula unit, formation energy -84 kJ/mol
Same arrangement of atoms: CdP2

NdAg2Ge2
Space group I4/mmm (No. 139), 10 atoms in the conventional cell
Cell: a = 4.240 Å, c = 10.936 Å
Nd ×2 at 0.0000 0.0000 0.0000; neighbours 8 Ge at 3.23 Å, 8 Ag at 3.46 Å, 4 Nd at 4.24 Å
Ag ×4 at 0.5000 0.0000 0.7500; neighbours 4 Ge at 2.61 Å, 4 Ag at 3.00 Å, 4 Nd at 3.46 Å
Ge ×4 at 0.0000 0.0000 0.6103; neighbours 1 Ge at 2.41 Å, 4 Ag at 2.61 Å, 4 Nd at 3.23 Å
Volume 98.3 Å³ per formula unit, formation energy -231 kJ/mol
Same arrangement of atoms: GdMn2Si2, ScCu2Si2, TbCr2Si2, ScCo2Si2

Cs2Np2PO4F7
Space group P2_1/c (No. 14), 64 atoms in the conventional cell
Cell: a = 8.844 Å, b = 16.221 Å, c = 7.778 Å, β = 112.40 °
Cs ×4 at 0.6450 0.4919 0.2621; neighbours 9 F at 2.81–3.80 Å, 4 O at 2.98–3.55 Å
Cs ×4 at 0.9718 0.1696 0.0895; neighbours 8 F at 2.82–3.62 Å, 3 O at 3.01–3.48 Å
Np ×4 at 0.4541 0.2412 0.9977; neighbours 7 F at 2.27–2.40 Å, 2 O at 2.28–2.29 Å
Np ×4 at 0.1458 0.4218 0.1726; neighbours 6 F at 2.15–2.34 Å, 2 O at 2.26–2.30 Å
P ×4 at 0.7283 0.3728 0.8806; neighbours 4 O at 1.53 Å
O ×4 at 0.3224 0.6724 0.3062; neighbours 1 P at 1.53 Å, 1 Np at 2.28 Å, 1 Cs at 3.01 Å
O ×4 at 0.9078 0.3534 0.0020; neighbours 1 P at 1.54 Å, 1 Np at 2.30 Å, 2 Cs at 3.06–3.48 Å
O ×4 at 0.3788 0.6525 0.0128; neighbours 1 P at 1.53 Å, 1 Np at 2.29 Å, 2 Cs at 3.12–3.55 Å
O ×4 at 0.7065 0.4659 0.8395; neighbours 1 P at 1.54 Å, 1 Np at 2.26 Å, 2 Cs at 2.98–3.55 Å
F ×4 at 0.6045 0.5993 0.5868; neighbours 2 Np at 2.31–2.40 Å, 2 Cs at 3.20–3.23 Å
F ×4 at 0.7156 0.6495 0.9781; neighbours 2 Np at 2.30–2.38 Å, 3 Cs at 3.46–3.79 Å
F ×4 at 0.3456 0.3070 0.7016; neighbours 2 Np at 2.28–2.38 Å, 2 Cs at 3.10–3.27 Å
F ×4 at 0.1763 0.2047 0.8187; neighbours 2 Np at 2.31–2.39 Å, 2 Cs at 2.85–3.31 Å
F ×4 at 0.4343 0.6955 0.7034; neighbours 2 Np at 2.27–2.38 Å, 2 Cs at 3.15–3.47 Å
F ×4 at 0.1000 0.0502 0.9185; neighbours 1 Np at 2.15 Å, 4 Cs at 2.81–3.80 Å
F ×4 at 0.0463 0.4728 0.8729; neighbours 2 Np at 2.31–2.34 Å, 2 Cs at 3.09–3.33 Å
Volume 257.9 Å³ per formula unit, formation energy -5306 kJ/mol

BaMg6Al
Space group Pm (No. 6), 8 atoms in the conventional cell
Cell: a = 5.716 Å, b = 4.874 Å, c = 7.676 Å, β = 92.50 °
Ba ×1 at 0.3172 0.0000 0.5207; neighbours 14 Mg at 3.51–4.44 Å, 2 Al at 3.52 Å, 2 Ba at 4.87 Å
Mg ×1 at 0.1423 0.5000 0.1894; neighbours 1 Al at 2.87 Å, 7 Mg at 3.02–3.39 Å, 2 Ba at 3.63 Å
Mg ×1 at 0.6258 0.5000 0.9559; neighbours 2 Al at 3.00–3.12 Å, 8 Mg at 3.02–3.39 Å, 2 Ba at 4.44 Å
Mg ×1 at 0.8273 0.5000 0.5042; neighbours 1 Al at 2.88 Å, 5 Mg at 3.08–3.30 Å, 4 Ba at 3.71–3.81 Å
Mg ×1 at 0.3154 0.0000 0.0019; neighbours 2 Al at 3.00 Å, 8 Mg at 3.02–3.46 Å, 2 Ba at 3.69–3.98 Å
Mg ×1 at 0.8403 0.0000 0.7934; neighbours 2 Al at 2.94 Å, 7 Mg at 3.02–3.46 Å, 2 Ba at 3.51–3.57 Å
Mg ×1 at 0.8030 0.0000 0.2195; neighbours 9 Mg at 3.13–3.43 Å, 2 Ba at 3.66–3.69 Å
Al ×1 at 0.1287 0.5000 0.8150; neighbours 8 Mg at 2.87–3.12 Å, 2 Ba at 3.52 Å
Volume 213.7 Å³ per formula unit, formation energy -10 kJ/mol